## Crystal structures (computed, ±0.03 eV/atom)

### Na9Mg11NbS18O72
Space group P1 (No. 1), 111 atoms in the conventional cell
Cell: a = 8.591 Å, b = 8.613 Å, c = 21.795 Å, α = 90.29 °, β = 90.00 °, γ = 119.87 °
Na: neighbours 6 to 8 O at 2.27–2.81 Å
Mg: neighbours 6 O at 1.96–2.20 Å
Nb: neighbours 6 O at 1.94–1.97 Å
S: neighbours 4 O at 1.43–1.57 Å
O: neighbours 1 S at 1.43–1.57 Å, 0 to 1 Mg at 1.96–2.20 Å, 0 to 2 Na at 2.27–2.81 Å, 0 to 1 Nb at 1.94–1.97 Å
Volume 1398.4 Å³ per formula unit, formation energy -2.155 eV/atom

### NaMg3NbS6O24
Space group P3 (No. 143), 105 atoms in the conventional cell
Cell: a = 8.541 Å, c = 21.979 Å
Na ×1; neighbours 6 O at 2.36–2.46 Å
Na ×1; neighbours 6 O at 2.38–2.46 Å
Na ×1; neighbours 6 O at 2.35–2.66 Å
Mg ×1; neighbours 6 O at 1.99–2.17 Å
Mg ×1; neighbours 6 O at 2.03–2.04 Å
Mg ×1; neighbours 6 O at 1.95–2.16 Å
Mg ×1; neighbours 6 O at 2.03 Å
Mg ×1; neighbours 6 O at 2.02–2.10 Å
Mg ×1; neighbours 6 O at 2.00–2.08 Å
Mg ×1; neighbours 6 O at 2.02–2.07 Å
Mg ×1; neighbours 6 O at 1.96–2.16 Å
Mg ×1; neighbours 6 O at 2.02–2.06 Å
Nb ×1; neighbours 6 O at 1.92–1.98 Å
Nb ×1; neighbours 6 O at 1.89–2.02 Å
Nb ×1; neighbours 6 O at 1.86–2.08 Å
S ×3; neighbours 4 O at 1.46–1.47 Å
S ×3; neighbours 4 O at 1.43–1.55 Å
S ×3; neighbours 4 O at 1.43–1.51 Å
S ×3; neighbours 4 O at 1.42–1.56 Å
S ×3; neighbours 4 O at 1.44–1.50 Å
S ×3; neighbours 4 O at 1.43–1.62 Å
O ×3; neighbours 1 S at 1.47 Å, 1 Mg at 1.99 Å
O ×3; neighbours 1 S at 1.44 Å, 1 Mg at 2.03 Å
O ×3; neighbours 1 S at 1.55 Å, 1 Nb at 1.92 Å
O ×3; neighbours 1 S at 1.46 Å, 1 Mg at 1.95 Å
O ×3; neighbours 1 S at 1.44 Å, 1 Mg at 2.03 Å
O ×3; neighbours 1 S at 1.42 Å, 1 Mg at 2.10 Å
O ×3; neighbours 1 S at 1.45 Å, 1 Mg at 2.00 Å
O ×3; neighbours 1 S at 1.43 Å, 1 Mg at 2.07 Å
O ×3; neighbours 1 S at 1.50 Å, 1 Nb at 2.02 Å
O ×3; neighbours 1 S at 1.62 Å, 1 Nb at 1.86 Å
O ×3; neighbours 1 S at 1.43 Å, 1 Mg at 2.16 Å
O ×3; neighbours 1 S at 1.44 Å, 1 Mg at 2.02 Å
O ×3; neighbours 1 S at 1.43 Å, 1 Mg at 2.17 Å
O ×3; neighbours 1 S at 1.46 Å, 1 Mg at 2.04 Å, 1 Na at 2.46 Å
O ×3; neighbours 1 S at 1.51 Å, 1 Nb at 1.98 Å
O ×3; neighbours 1 S at 1.44 Å, 1 Mg at 2.16 Å, 1 Na at 2.36 Å
O ×3; neighbours 1 S at 1.45 Å, 1 Mg at 2.04 Å, 1 Na at 2.46 Å
O ×3; neighbours 1 S at 1.47 Å, 1 Mg at 2.02 Å, 1 Na at 2.35 Å
O ×3; neighbours 1 S at 1.46 Å, 1 Mg at 2.08 Å, 1 Na at 2.38 Å
O ×3; neighbours 1 S at 1.45 Å, 1 Mg at 2.02 Å, 1 Na at 2.66 Å
O ×3; neighbours 1 S at 1.56 Å, 1 Nb at 1.89 Å
O ×3; neighbours 1 S at 1.48 Å, 1 Nb at 2.08 Å
O ×3; neighbours 1 S at 1.46 Å, 1 Mg at 1.96 Å
O ×3; neighbours 1 S at 1.43 Å, 1 Mg at 2.06 Å
Volume 462.8 Å³ per formula unit, formation energy -2.060 eV/atom

### Na6Mg4Nb8Si9S9O72
Space group P1 (No. 1), 108 atoms in the conventional cell
Cell: a = 8.665 Å, b = 8.675 Å, c = 22.373 Å, α = 89.86 °, β = 89.89 °, γ = 60.06 °
Na: neighbours 5 to 6 O at 2.23–2.90 Å
Mg: neighbours 6 O at 1.90–2.38 Å
Nb: neighbours 6 O at 1.80–2.32 Å
Si: neighbours 4 O at 1.54–1.73 Å
S: neighbours 4 O at 1.42–1.55 Å
O: neighbours 0 to 1 Si at 1.54–1.73 Å, 0 to 1 Nb at 1.80–2.32 Å, 0 to 1 S at 1.42–1.55 Å, 0 to 1 Na at 2.23–2.90 Å, 0 to 1 Mg at 1.90–2.38 Å
Volume 1457.3 Å³ per formula unit, formation energy -2.446 eV/atom

### Na6Mg2Nb4Si6S3O36
Space group P3c1 (No. 158), 114 atoms in the conventional cell
Cell: a = 8.812 Å, c = 21.947 Å
Na ×6; neighbours 8 O at 2.25–2.98 Å
Na ×2; neighbours 6 O at 2.43–2.71 Å
Na ×2; neighbours 6 O at 2.39–2.51 Å
Na ×2; neighbours 6 O at 2.47–2.51 Å
Mg ×2; neighbours 6 O at 2.02–2.07 Å
Mg ×2; neighbours 6 O at 1.92–2.28 Å
Nb ×2; neighbours 6 O at 1.85–2.13 Å
Nb ×2; neighbours 6 O at 1.89–2.06 Å
Nb ×2; neighbours 6 O at 1.92–1.98 Å
Nb ×2; neighbours 6 O at 1.86–2.15 Å
Si ×6; neighbours 4 O at 1.54–1.67 Å
Si ×6; neighbours 4 O at 1.58–1.69 Å
S ×6; neighbours 4 O at 1.45–1.51 Å
O ×6; neighbours 1 S at 1.46 Å, 1 Mg at 2.07 Å, 1 Na at 2.59 Å
O ×6; neighbours 1 S at 1.48 Å, 1 Nb at 2.13 Å
O ×6; neighbours 1 Si at 1.54 Å, 1 Mg at 1.92 Å
O ×6; neighbours 1 Si at 1.67 Å, 1 Nb at 1.89 Å, 1 Na at 2.74 Å
O ×6; neighbours 1 Si at 1.61 Å, 1 Nb at 1.98 Å, 1 Na at 2.52 Å
O ×6; neighbours 1 Si at 1.69 Å, 1 Nb at 1.86 Å, 1 Na at 2.98 Å
O ×6; neighbours 1 Si at 1.58 Å, 1 Mg at 2.02 Å, 3 Na at 2.25–2.44 Å
O ×6; neighbours 1 Si at 1.67 Å, 1 Nb at 1.85 Å, 1 Na at 2.71 Å
O ×6; neighbours 1 S at 1.45 Å, 1 Mg at 2.28 Å, 1 Na at 2.39 Å
O ×6; neighbours 1 Si at 1.61 Å, 1 Nb at 2.06 Å, 3 Na at 2.29–2.90 Å
O ×6; neighbours 1 Si at 1.62 Å, 1 Nb at 1.92 Å, 1 Na at 2.51 Å
O ×6; neighbours 1 S at 1.51 Å, 1 Nb at 2.15 Å, 1 Na at 2.47 Å
Volume 738.0 Å³ per formula unit, formation energy -2.591 eV/atom

### Na6Mg8Nb16Si15S21O144
Space group P1 (No. 1), 210 atoms in the conventional cell
Cell: a = 8.622 Å, b = 15.005 Å, c = 22.320 Å, α = 90.33 °, β = 90.04 °, γ = 90.06 °
Na: neighbours 5 to 7 O at 2.25–3.05 Å
Mg: neighbours 6 O at 1.88–2.36 Å
Nb: neighbours 6 O at 1.79–2.23 Å
Si: neighbours 4 O at 1.53–1.72 Å
S: neighbours 4 O at 1.43–1.55 Å
O: neighbours 0 to 1 Si at 1.53–1.72 Å, 0 to 1 Mg at 1.88–2.36 Å, 0 to 1 Na at 2.25–3.05 Å, 0 to 1 S at 1.43–1.55 Å, 0 to 1 Nb at 1.79–2.23 Å
Volume 2887.5 Å³ per formula unit, formation energy -2.364 eV/atom

### Na15Mg7Nb5Si9S9O72
Space group P1 (No. 1), 117 atoms in the conventional cell
Cell: a = 8.759 Å, b = 8.766 Å, c = 22.428 Å, α = 89.33 °, β = 89.57 °, γ = 60.13 °
Na: neighbours 5 to 8 O at 2.20–3.00 Å
Mg: neighbours 6 O at 1.90–2.38 Å
Nb: neighbours 6 O at 1.84–2.24 Å
Si: neighbours 4 O at 1.54–1.73 Å
S: neighbours 4 O at 1.44–1.55 Å
O: neighbours 0 to 1 Si at 1.54–1.73 Å, 0 to 1 Mg at 1.90–2.38 Å, 0 to 3 Na at 2.20–3.00 Å, 0 to 1 S at 1.44–1.55 Å, 0 to 1 Nb at 1.84–2.24 Å
Volume 1493.2 Å³ per formula unit, formation energy -2.442 eV/atom